Rb3Cr20Te32 polymorphs (computed, ±8 kcal/mol)

1) P-1, 1544.1 Å³ per formula unit, energy above the lowest 189.4 kcal/mol; a = 10.257 Å, b = 11.408 Å, c = 13.735 Å, α = 90.1 °, β = 102.0 °, γ = 100.6 °
   Rb: 4 Cr at 3.58–4.26 Å, 12 Te at 3.72–4.28 Å
   Cr: 5 to 6 Te at 2.61–2.81 Å, 0 to 2 Rb at 3.58–4.26 Å
   Te: 2 to 4 Cr at 2.61–2.81 Å, 0 to 3 Rb at 3.72–4.28 Å
2) P-1, 1479.4 Å³ per formula unit, energy above the lowest 0.0 kcal/mol; a = 11.064 Å, b = 11.690 Å, c = 13.556 Å, α = 114.3 °, β = 101.7 °, γ = 101.9 °
   Rb: 10 Te at 3.64–4.13 Å, 1 to 2 Rb at 4.28 Å
   Cr: 6 Te at 2.69–2.79 Å, 0 to 2 Cr at 3.11 Å
   Te: 3 to 5 Cr at 2.69–2.79 Å, 0 to 2 Rb at 3.64–4.13 Å

* * *

Rb3CrF6 polymorphs (±7 meV/atom)

A) Fm-3m, 180.5 Å³ per formula unit, energy above the lowest 0 meV/atom
   Rb: 12 F at 3.19 Å
   Rb: 6 F at 2.58 Å
   Cr: 6 F at 1.90 Å
   F: 1 Cr at 1.90 Å, 5 Rb at 2.58–3.19 Å
B) R-3m, 298.8 Å³ per formula unit, energy above the lowest 91 meV/atom
   Rb: 6 F at 2.73–2.95 Å
   Cr: 6 F at 1.92 Å
   F: 1 Cr at 1.92 Å, 3 Rb at 2.73–2.95 Å
C) R-3m, 301.9 Å³ per formula unit, energy above the lowest 91 meV/atom
   Rb: 6 F at 2.73–2.97 Å
   Cr: 6 F at 1.92 Å
   F: 1 Cr at 1.92 Å, 3 Rb at 2.73–2.97 Å

* * *

Rb3Dy polymorphs

A) P6_3/mmc, 299.5 Å³ per formula unit, relative energy 3 meV/atom
   Rb: 8 Rb at 4.62–4.82 Å, 4 Dy at 4.71 Å
   Dy: 12 Rb at 4.71 Å

B) Fm-3m, 290.7 Å³ per formula unit, relative energy 5 meV/atom
   Rb: 10 Rb at 4.55–5.26 Å, 4 Dy at 4.55 Å
   Rb: 8 Rb at 4.55 Å
   Dy: 8 Rb at 4.55 Å

C) Pm-3m, 301.1 Å³ per formula unit, relative energy 0 meV/atom
   Rb: 8 Rb at 4.74 Å, 4 Dy at 4.74 Å
   Dy: 12 Rb at 4.74 Å

* * *

Rb3DyF6 polymorphs (±6 kJ/mol)

1) Fm-3m, 217.1 Å³ per formula unit, energy above the lowest 0.0 kJ/mol
   Rb: 12 F at 3.38 Å
   Rb: 6 F at 2.61 Å
   Dy: 6 F at 2.16 Å
   F: 1 Dy at 2.16 Å, 5 Rb at 2.61–3.38 Å

2) I4/mmm, 234.0 Å³ per formula unit, energy above the lowest 43.6 kJ/mol
   Rb: 8 F at 2.74–3.50 Å
   Rb: 2 F at 2.57 Å
   Dy: 6 F at 2.16–2.21 Å
   F: 1 Dy at 2.16 Å, 2 Rb at 2.74 Å
   F: 1 Dy at 2.21 Å, 5 Rb at 2.57–3.50 Å

* * *

Rb3EuCl6 polymorphs (±7 meV/atom)

a) Fm-3m, 365.2 Å³ per formula unit, relative energy 95 meV/atom
   Rb: 6 to 12 Cl at 3.02–4.02 Å
   Eu: 6 Cl at 2.65 Å
   Cl: 1 Eu at 2.65 Å, 5 Rb at 3.02–4.02 Å
b) C2/c, 313.7 Å³ per formula unit, relative energy 0 meV/atom
   Rb: 8 to 9 Cl at 3.18–3.88 Å
   Eu: 6 Cl at 2.65–2.69 Å
   Cl: 1 Eu at 2.65–2.69 Å, 4 to 5 Rb at 3.18–3.88 Å

* * *

Rb3EuF6 polymorphs (±1.5 kcal/mol)

1) I4/mmm, 242.0 Å³ per formula unit, energy above the lowest 9.5 kcal/mol; a = 7.102 Å, c = 9.597 Å
   Rb (0.000, 0.500, 0.250): 8 F at 2.75–3.55 Å
   Rb (0.000, 0.000, 0.500): 2 F at 2.55 Å
   Eu (0.000, 0.000, 0.000): 6 F at 2.20–2.25 Å
   F (0.809, 0.500, 0.500): 1 Eu at 2.20 Å, 2 Rb at 2.75 Å
   F (0.500, 0.500, 0.734): 1 Eu at 2.25 Å, 5 Rb at 2.55–3.55 Å

2) Fm-3m, 222.6 Å³ per formula unit, energy above the lowest 0.0 kcal/mol; a = 9.620 Å
   Rb (0.750, 0.250, 0.250): 12 F at 3.41 Å
   Rb (0.000, 0.000, 0.000): 6 F at 2.61 Å
   Eu (0.500, 0.000, 0.000): 6 F at 2.20 Å
   F (0.729, 0.000, 0.000): 1 Eu at 2.20 Å, 5 Rb at 2.61–3.41 Å